# Crystal structures (computed, ±1.2 kcal/mol per atom)

ErMo6S8
Space group R-3 (No. 148), 45 atoms in the conventional cell
Cell: a = 8.999 Å, c = 11.278 Å
Er ×3; neighbours 8 S at 2.68–2.92 Å
Mo ×18; neighbours 5 S at 2.40–2.57 Å, 4 Mo at 2.65–2.70 Å
S ×6; neighbours 3 Mo at 2.40 Å, 1 Er at 2.68 Å
S ×18; neighbours 4 Mo at 2.43–2.57 Å, 1 Er at 2.92 Å
Volume 263.6 Å³ per formula unit, formation energy -358 kcal/mol

---

Er2Mo3Si4
Space group P2_1/c (No. 14), 18 atoms in the conventional cell
Cell: a = 6.802 Å, b = 6.840 Å, c = 6.677 Å, β = 109.12 °
Er ×4; neighbours 7 Si at 2.77–2.99 Å, 8 Mo at 3.20–3.65 Å, 3 Er at 3.37–3.52 Å
Si ×4; neighbours 4 Mo at 2.52–2.66 Å, 1 Si at 2.53 Å, 4 Er at 2.77–2.99 Å
Si ×4; neighbours 1 Si at 2.50 Å, 5 Mo at 2.52–2.67 Å, 3 Er at 2.78–2.87 Å
Mo ×2; neighbours 6 Si at 2.63–2.67 Å, 4 Mo at 2.97–3.02 Å, 4 Er at 3.21 Å
Mo ×4; neighbours 6 Si at 2.52–2.61 Å, 4 Mo at 2.97–3.54 Å, 6 Er at 3.20–3.65 Å
Volume 146.8 Å³ per formula unit, formation energy -146 kcal/mol

---

ErN3O9
Space group P2_1/c (No. 14), 52 atoms in the conventional cell
Cell: a = 10.906 Å, b = 6.070 Å, c = 9.508 Å, β = 92.88 °
Er ×4; neighbours 10 O at 2.32–2.67 Å
N ×4; neighbours 3 O at 1.23–1.26 Å
N ×4; neighbours 3 O at 1.24–1.26 Å
N ×4; neighbours 3 O at 1.22–1.30 Å
O ×4; neighbours 1 N at 1.26 Å, 1 Er at 2.41 Å
O ×4; neighbours 1 N at 1.25 Å, 1 Er at 2.39 Å
O ×4; neighbours 1 N at 1.23 Å, 1 Er at 2.40 Å
O ×4; neighbours 1 N at 1.26 Å, 1 Er at 2.40 Å
O ×4; neighbours 1 N at 1.24 Å, 1 Er at 2.32 Å
O ×4; neighbours 1 N at 1.25 Å, 1 Er at 2.40 Å
O ×4; neighbours 1 N at 1.30 Å, 2 Er at 2.40–2.48 Å
O ×4; neighbours 1 N at 1.24 Å, 1 Er at 2.44 Å
O ×4; neighbours 1 N at 1.22 Å, 1 Er at 2.67 Å
Volume 157.2 Å³ per formula unit, formation energy -303 kcal/mol